Relaxed crystal structures (calculated, from a machine-learned potential, ±5 kJ/mol per atom)

### K3Co
Space group P6_3/m (No. 176), 8 atoms in the conventional cell
Cell: a = 9.057 Å, c = 5.510 Å
K ×6 at 0.3794 0.2938 0.7500; neighbours 3 Co at 3.60–3.68 Å, 8 K at 4.16–4.26 Å
Co ×2 at 0.6667 0.3333 0.2500; neighbours 9 K at 3.60–3.68 Å
Volume 195.7 Å³ per formula unit, formation energy 239 kJ/mol
Same arrangement of atoms: Rb3Ge, Sr3Fe

### KCoLaWO6
Space group F-43m (No. 216), 40 atoms in the conventional cell
Cell: a = 7.879 Å
K ×4 at 0.0000 0.0000 0.0000; neighbours 12 O at 2.79 Å
La ×4 at 0.0000 0.0000 0.5000; neighbours 12 O at 2.79 Å
Co ×4 at 0.7500 0.7500 0.7500; neighbours 6 O at 2.04 Å
W ×4 at 0.7500 0.2500 0.7500; neighbours 6 O at 1.90 Å
O ×24 at 0.5084 0.2500 0.7500; neighbours 1 W at 1.90 Å, 1 Co at 2.04 Å, 2 La at 2.79 Å, 2 K at 2.79 Å
Volume 122.3 Å³ per formula unit, formation energy -2384 kJ/mol
Same arrangement of atoms: SrNdTiNbO6, MgEuSnWO6, SrCaCoCeO6, CaEuZrWO6


Relaxed crystal structures (±0.03 eV per atom)

K2Li3CoO4
Space group P2_1/c (No. 14), 40 atoms in the conventional cell
Cell: a = 5.503 Å, b = 8.681 Å, c = 10.883 Å, β = 111.60 °
K ×4 at 0.2000 0.5082 0.8597
K ×4 at 0.7826 0.2264 0.3941
Li ×4 at 0.1228 0.2661 0.7003
Li ×4 at 0.8698 0.4977 0.5680
Li ×4 at 0.5950 0.9659 0.2012
Co ×4 at 0.4045 0.2157 0.0652
O ×4 at 0.2654 0.1924 0.8794
O ×4 at 0.2462 0.8276 0.8559
O ×4 at 0.7574 0.5498 0.3764
O ×4 at 0.7262 0.8926 0.3879
Volume 120.8 Å³ per formula unit, formation energy −17.49 eV per formula unit

---

K2Li2CoO4
Space group P1 (No. 1), 36 atoms in the conventional cell
Cell: a = 5.475 Å, b = 8.870 Å, c = 10.242 Å, α = 86.95 °, β = 81.35 °, γ = 89.91 °
K ×1 at 0.1561 0.0037 0.1302
K ×1 at 0.1805 0.2017 0.6436
K ×1 at 0.3445 0.4811 0.3754
K ×1 at 0.3639 0.7948 0.8684
K ×1 at 0.6938 0.3128 0.1177
K ×1 at 0.6635 0.4552 0.6809
K ×1 at 0.8630 0.6863 0.3708
K ×1 at 0.7682 0.0542 0.8592
Li ×1 at 0.1132 0.2387 0.2942
Li ×1 at 0.1933 0.9962 0.4271
Li ×1 at 0.2939 0.5297 0.0748
Li ×1 at 0.0589 0.5403 0.8176
Li ×1 at 0.4014 0.7556 0.1966
Li ×1 at 0.6092 0.9719 0.2896
Li ×1 at 0.7823 0.9596 0.5602
Li ×1 at 0.8989 0.7534 0.6964
Co ×1 at 0.2033 0.3052 0.9376
Co ×1 at 0.3200 0.7699 0.5572
Co ×1 at 0.6930 0.1968 0.4367
Co ×1 at 0.8157 0.7256 0.0582
O ×1 at 0.1994 0.3077 0.1144
O ×1 at 0.1067 0.7110 0.1211
O ×1 at 0.1055 0.9176 0.6124
O ×1 at 0.1495 0.5994 0.6153
O ×1 at 0.4037 0.1710 0.3697
O ×1 at 0.3689 0.8063 0.3767
O ×1 at 0.2726 0.1208 0.8980
O ×1 at 0.3399 0.4830 0.8938
O ×1 at 0.5959 0.5905 0.1443
O ×1 at 0.6623 0.9033 0.1088
O ×1 at 0.6679 0.1598 0.6097
O ×1 at 0.6120 0.7739 0.6152
O ×1 at 0.8479 0.3714 0.3876
O ×1 at 0.8893 0.0432 0.3648
O ×1 at 0.9435 0.3357 0.8563
O ×1 at 0.8694 0.7213 0.8807
Volume 122.8 Å³ per formula unit, formation energy −14.50 eV per formula unit